# Relaxed crystal structures (calculated, from a machine-learned potential, ±0.05 eV per atom)

### LaPt3Si
Space group P4mm (No. 99), 5 atoms in the conventional cell
Cell: a = 4.096 Å, c = 5.443 Å
La ×1 at 0.0000 0.0000 0.6951; neighbours 12 Pt at 3.01–3.42 Å, 4 Si at 3.26 Å, 4 La at 4.10 Å
Si ×1 at 0.5000 0.5000 0.9706; neighbours 5 Pt at 2.30–2.39 Å, 4 La at 3.26 Å
Pt ×2 at 0.0000 0.5000 0.1973; neighbours 2 Si at 2.39 Å, 6 Pt at 2.80–2.90 Å, 4 La at 3.40–3.42 Å
Pt ×1 at 0.5000 0.5000 0.5479; neighbours 1 Si at 2.30 Å, 4 Pt at 2.80 Å, 4 La at 3.01 Å
Volume 91.3 Å³ per formula unit, formation energy -5.20 eV per formula unit
Same arrangement of atoms: NdPt3B, CePt3Si, SmPt3Si

### SrLaPt2
Space group Imm2 (No. 44), 8 atoms in the conventional cell
Cell: a = 4.057 Å, b = 7.508 Å, c = 7.222 Å
Sr ×2 at 0.5000 0.0000 0.6749; neighbours 6 Pt at 3.00–3.09 Å, 6 La at 3.76–4.25 Å, 2 Sr at 4.06 Å
La ×2 at 0.0000 0.0000 0.1577; neighbours 6 Pt at 2.95–3.10 Å, 6 Sr at 3.76–4.25 Å, 2 La at 4.06 Å
Pt ×4 at 0.0000 0.7292 0.8340; neighbours 3 La at 2.95–3.10 Å, 3 Sr at 3.00–3.09 Å
Volume 110.0 Å³ per formula unit, formation energy -2.36 eV per formula unit